Crystal structures (calculated, ±0.7 kcal/mol per atom)

### Li8Fe2O7
Space group P2_1/c (No. 14), 68 atoms in the conventional cell
Cell: a = 7.126 Å, b = 9.084 Å, c = 10.115 Å, β = 98.55 °
Li ×4 at 0.8392 0.5060 0.5148; neighbours 4 O at 1.81–2.18 Å
Li ×4 at 0.5483 0.4886 0.1284; neighbours 4 O at 1.91–2.40 Å
Li ×4 at 0.4387 0.2397 0.9329; neighbours 4 O at 1.82–2.04 Å
Li ×4 at 0.5564 0.0238 0.1240; neighbours 4 O at 1.96–2.10 Å
Li ×4 at 0.8828 0.7512 0.0596; neighbours 4 O at 1.81–2.05 Å
Li ×4 at 0.0070 0.5128 0.2513; neighbours 4 O at 1.98–2.05 Å
Li ×4 at 0.8386 0.4940 0.0199; neighbours 4 O at 1.82–2.27 Å
Li ×4 at 0.1537 0.7479 0.4372; neighbours 4 O at 1.84–2.11 Å
Fe ×4 at 0.7332 0.7621 0.3142; neighbours 4 O at 1.88–1.93 Å
Fe ×4 at 0.7260 0.2688 0.3125; neighbours 4 O at 1.85–1.93 Å
O ×4 at 0.6622 0.8679 0.4583; neighbours 5 Li at 1.82–2.40 Å, 1 Fe at 1.88 Å
O ×4 at 0.4939 0.1588 0.2624; neighbours 2 Fe at 1.93 Å, 3 Li at 1.95–2.04 Å
O ×4 at 0.7704 0.8821 0.1679; neighbours 5 Li at 1.88–2.05 Å, 1 Fe at 1.89 Å
O ×4 at 0.9299 0.6379 0.3973; neighbours 5 Li at 1.87–2.18 Å, 1 Fe at 1.90 Å
O ×4 at 0.7850 0.3911 0.1783; neighbours 4 Li at 1.84–1.98 Å, 1 Fe at 1.85 Å
O ×4 at 0.9106 0.1367 0.3942; neighbours 5 Li at 1.81–2.27 Å, 1 Fe at 1.88 Å
O ×4 at 0.6496 0.1227 0.9580; neighbours 5 Li at 1.81–2.10 Å, 1 Fe at 1.92 Å
Volume 161.9 Å³ per formula unit, formation energy -784 kcal/mol

---

### Li9Fe2O8
Space group C2 (No. 5), 38 atoms in the conventional cell
Cell: a = 9.011 Å, b = 8.949 Å, c = 4.610 Å, β = 90.25 °
Li ×2 at 0.5000 0.4504 0.5000; neighbours 4 O at 2.01–2.04 Å
Li ×4 at 0.2484 0.9984 0.4372; neighbours 4 O at 1.93–2.01 Å
Li ×4 at 0.2687 0.0036 0.9238; neighbours 4 O at 1.81–2.03 Å
Li ×2 at 0.5000 0.0340 0.5000; neighbours 4 O at 1.97–2.04 Å
Li ×4 at 0.2911 0.7555 0.9962; neighbours 4 O at 1.97–2.03 Å
Li ×2 at 0.5000 0.5314 0.0000; neighbours 4 O at 1.85–1.93 Å
Fe ×2 at 0.5000 0.2468 0.0000; neighbours 4 O at 1.77–1.83 Å
Fe ×2 at 0.5000 0.7498 0.5000; neighbours 4 O at 1.85–1.91 Å
O ×4 at 0.1184 0.1111 0.7134; neighbours 5 Li at 1.85–2.04 Å, 1 Fe at 1.91 Å
O ×4 at 0.3726 0.1300 0.1846; neighbours 1 Fe at 1.77 Å, 4 Li at 1.90–2.04 Å
O ×4 at 0.1273 0.8806 0.1693; neighbours 1 Fe at 1.83 Å, 5 Li at 1.93–2.03 Å
O ×4 at 0.3750 0.8819 0.6886; neighbours 4 Li at 1.81–1.97 Å, 1 Fe at 1.85 Å
Volume 185.9 Å³ per formula unit, formation energy -834 kcal/mol

---

### Li2FeO3
Space group C2 (No. 5), 24 atoms in the conventional cell
Cell: a = 4.982 Å, b = 8.622 Å, c = 5.000 Å, β = 109.59 °
Li ×2 at 0.0000 0.5063 0.5000; neighbours 6 O at 2.00–2.30 Å
Li ×2 at 0.0000 0.9922 0.0000; neighbours 6 O at 2.06–2.09 Å
Li ×2 at 0.0000 0.8266 0.5000; neighbours 6 O at 2.03–2.18 Å
Li ×2 at 0.5000 0.6501 0.5000; neighbours 6 O at 2.03–2.23 Å
Fe ×2 at 0.0000 0.6599 0.0000; neighbours 6 O at 1.86–1.89 Å
Fe ×2 at 0.5000 0.8266 0.0000; neighbours 6 O at 1.99–2.01 Å
O ×4 at 0.7797 0.5013 0.7685; neighbours 2 Fe at 1.89–1.99 Å, 4 Li at 2.00–2.18 Å
O ×4 at 0.7618 0.8082 0.7707; neighbours 2 Fe at 1.86–2.01 Å, 4 Li at 2.05–2.30 Å
O ×4 at 0.7679 0.6650 0.2231; neighbours 2 Fe at 1.86–1.99 Å, 4 Li at 2.01–2.23 Å
Volume 50.6 Å³ per formula unit, formation energy -259 kcal/mol

---

### Li8FeO6
Space group Cmc2_1 (No. 36), 60 atoms in the conventional cell
Cell: a = 9.613 Å, b = 5.367 Å, c = 10.713 Å
Li ×8 at 0.8424 0.6409 0.2324; neighbours 4 O at 1.94–2.03 Å
Li ×8 at 0.8034 0.7041 0.8711; neighbours 4 O at 1.93–2.19 Å
Li ×8 at 0.6650 0.5031 0.5954; neighbours 4 O at 1.91–2.00 Å
Li ×4 at 0.5000 0.6812 0.2354; neighbours 4 O at 1.94–1.96 Å
Li ×4 at 0.5000 0.6248 0.8681; neighbours 4 O at 1.93–2.12 Å
Fe ×4 at 0.5000 0.0061 0.0062; neighbours 4 O at 1.76–1.87 Å
O ×8 at 0.8388 0.6398 0.0482; neighbours 1 Fe at 1.77 Å, 4 Li at 1.91–1.98 Å
O ×8 at 0.6653 0.5118 0.7822; neighbours 7 Li at 1.93–2.00 Å
O ×4 at 0.0000 0.5141 0.8322; neighbours 1 Fe at 1.87 Å, 6 Li at 1.94–2.19 Å
O ×4 at 0.0000 0.1935 0.0546; neighbours 1 Fe at 1.76 Å, 4 Li at 1.94–2.03 Å
Volume 138.2 Å³ per formula unit, formation energy -679 kcal/mol

---

### Li5Fe3O8
Space group Cmc2_1 (No. 36), 64 atoms in the conventional cell
Cell: a = 5.769 Å, b = 9.844 Å, c = 9.669 Å
Li ×4 at 0.0000 0.3383 0.0526; neighbours 6 O at 2.00–2.26 Å
Li ×4 at 0.0000 0.1539 0.5334; neighbours 6 O at 2.03–2.29 Å
Li ×4 at 0.0000 0.1686 0.2805; neighbours 6 O at 1.97–2.09 Å
Li ×8 at 0.7545 0.0892 0.0487; neighbours 6 O at 2.01–2.22 Å
Fe ×8 at 0.7503 0.9179 0.2872; neighbours 6 O at 1.83–2.07 Å
Fe ×4 at 0.0000 0.6690 0.2866; neighbours 6 O at 1.96–2.03 Å
O ×4 at 0.0000 0.4910 0.6652; neighbours 3 Fe at 1.96–2.07 Å, 3 Li at 2.00 Å
O ×4 at 0.0000 0.3405 0.3914; neighbours 2 Fe at 1.92 Å, 4 Li at 2.00–2.29 Å
O ×8 at 0.7551 0.2332 0.6739; neighbours 2 Fe at 1.85–2.03 Å, 4 Li at 2.01–2.13 Å
O ×4 at 0.0000 0.1712 0.9121; neighbours 3 Fe at 1.99–2.07 Å, 3 Li at 2.10–2.13 Å
O ×8 at 0.7462 0.0687 0.3969; neighbours 2 Fe at 1.83–2.03 Å, 4 Li at 2.09–2.26 Å
O ×4 at 0.0000 0.0050 0.6793; neighbours 2 Fe at 1.93 Å, 4 Li at 1.97–2.11 Å
Volume 137.3 Å³ per formula unit, formation energy -679 kcal/mol

---

### Li8Fe5O10
Space group Cm (No. 8), 46 atoms in the conventional cell
Cell: a = 10.093 Å, b = 3.511 Å, c = 14.196 Å, β = 106.58 °
Li ×2 at 0.2186 0.0000 0.5384; neighbours 4 O at 1.89–2.14 Å
Li ×2 at 0.2841 0.5000 0.6638; neighbours 4 O at 1.92–2.02 Å
Li ×2 at 0.2232 0.0000 0.7566; neighbours 4 O at 1.86–2.00 Å
Li ×2 at 0.2261 0.0000 0.9262; neighbours 4 O at 1.90–2.15 Å
Li ×2 at 0.7829 0.0000 0.0519; neighbours 4 O at 1.91–2.11 Å
Li ×2 at 0.7768 0.0000 0.2646; neighbours 4 O at 1.88–2.02 Å
Li ×2 at 0.7130 0.5000 0.1467; neighbours 4 O at 1.89–2.02 Å
Li ×2 at 0.7723 0.0000 0.4409; neighbours 4 O at 1.95–2.01 Å
Fe ×2 at 0.9984 0.5000 0.1996; neighbours 4 O at 1.79–1.92 Å
Fe ×2 at 0.0005 0.5000 0.5982; neighbours 4 O at 1.94–2.06 Å
Fe ×2 at 0.9951 0.5000 0.3990; neighbours 4 O at 1.94–2.03 Å
Fe ×2 at 0.0007 0.5000 0.9985; neighbours 4 O at 1.92–2.02 Å
Fe ×2 at 0.0041 0.5000 0.8021; neighbours 4 O at 1.82–1.89 Å
O ×2 at 0.3743 0.0000 0.8683; neighbours 2 Fe at 1.82–1.92 Å, 2 Li at 1.86–1.90 Å
O ×2 at 0.1256 0.5000 0.3171; neighbours 2 Fe at 1.79–1.99 Å, 2 Li at 1.88–1.95 Å
O ×2 at 0.1323 0.5000 0.7307; neighbours 2 Fe at 1.86–1.97 Å, 3 Li at 1.97–2.02 Å
O ×2 at 0.1470 0.5000 0.5287; neighbours 4 Li at 1.89–2.02 Å, 2 Fe at 2.00–2.03 Å
O ×2 at 0.1405 0.5000 0.9236; neighbours 2 Fe at 1.87–1.99 Å, 3 Li at 1.95–1.97 Å
O ×2 at 0.8595 0.5000 0.0748; neighbours 4 Li at 1.91–2.15 Å, 2 Fe at 1.92–2.02 Å
O ×2 at 0.8597 0.5000 0.4727; neighbours 3 Li at 1.91–1.96 Å, 2 Fe at 1.94 Å
O ×2 at 0.8634 0.5000 0.2623; neighbours 2 Fe at 1.83–2.01 Å, 3 Li at 1.89–1.97 Å
O ×2 at 0.8633 0.5000 0.6815; neighbours 2 Fe at 1.89–2.06 Å, 4 Li at 1.92–2.14 Å
O ×2 at 0.6358 0.0000 0.1315; neighbours 2 Fe at 1.90–1.99 Å, 4 Li at 1.91–2.11 Å
Volume 241.1 Å³ per formula unit, formation energy -946 kcal/mol